# Isostructural Mg14ECr, E = V, Mn, Ni and Cu, P-6m2 (No. 187) (computed, machine-learned potential, ±1.2 kcal/mol per atom)

Mg14VCr: a 6.279 Å; c 10.047 Å; E–Mg distance 3.05 Å; energy of formation 52 kcal/mol. Mg14MnCr: a 6.287 Å; c 10.067 Å; E–Mg distance 3.08 Å; energy of formation 33 kcal/mol. Mg14NiCr: a 6.225 Å; c 9.896 Å; E–Mg distance 2.94 Å; energy of formation 31 kcal/mol. Mg14CuCr: a 6.251 Å; c 9.959 Å; E–Mg distance 3.00 Å; energy of formation 30 kcal/mol.

---

# Mg3Cr polymorphs (±7 meV/atom)

a) P6_3/mmc, 81.7 Å³ per formula unit, energy above the lowest 0 meV/atom; a = 6.169 Å, c = 4.957 Å
   Mg (0.341, 0.170, 0.750): 8 Mg at 3.01–3.15 Å, 4 Cr at 3.03–3.08 Å
   Cr (0.333, 0.667, 0.750): 12 Mg at 3.03–3.08 Å
b) I4/mmm, 81.5 Å³ per formula unit, energy above the lowest 6 meV/atom; a = 4.350 Å, c = 8.614 Å
   Mg (0.000, 0.000, 0.500): 8 Mg at 3.06 Å, 4 Cr at 3.08 Å
   Mg (0.500, 0.000, 0.750): 4 Cr at 3.06 Å, 8 Mg at 3.06–3.08 Å
   Cr (0.000, 0.000, 0.000): 12 Mg at 3.06–3.08 Å
c) Pmm2, 82.2 Å³ per formula unit, energy above the lowest 15 meV/atom; a = 3.098 Å, b = 4.951 Å, c = 5.357 Å
   Mg (0.000, 0.500, 0.665): 8 Mg at 3.07–3.10 Å, 4 Cr at 3.09–3.10 Å
   Mg (0.000, 0.000, 0.326): 8 Mg at 3.02–3.17 Å, 4 Cr at 3.04 Å
   Mg (0.500, 0.000, 0.843): 10 Mg at 3.02–3.17 Å, 2 Cr at 3.02 Å
   Cr (0.500, 0.500, 0.166): 10 Mg at 3.02–3.10 Å, 2 Cr at 3.10 Å